Relaxed crystal structures (computed, machine-learned potential, ±0.05 eV/atom)

### C2H
Space group P2_1/c (No. 14), 72 atoms in the conventional cell
Cell: a = 9.924 Å, b = 4.601 Å, c = 15.857 Å, β = 110.67 °
H ×4 at 0.5693 0.7968 0.2321; neighbours 1 C at 1.08 Å
H ×4 at 0.8134 0.5580 0.7440; neighbours 1 C at 1.08 Å
H ×4 at 0.6943 0.1516 0.8387; neighbours 1 C at 1.08 Å
H ×4 at 0.9906 0.4026 0.9159; neighbours 1 C at 1.08 Å
H ×4 at 0.9748 0.2371 0.1901; neighbours 1 C at 1.08 Å
H ×4 at 0.9053 0.9240 0.9521; neighbours 1 C at 1.08 Å
C ×4 at 0.4806 0.2914 0.0607; neighbours 3 C at 1.41 Å
C ×4 at 0.3585 0.4183 0.9940; neighbours 3 C at 1.41 Å
C ×4 at 0.7978 0.8676 0.9490; neighbours 1 H at 1.08 Å, 2 C at 1.37–1.42 Å
C ×4 at 0.7428 0.2488 0.1336; neighbours 3 C at 1.41 Å
C ×4 at 0.2794 0.9607 0.8068; neighbours 1 H at 1.08 Å, 2 C at 1.37–1.42 Å
C ×4 at 0.7816 0.6619 0.0116; neighbours 3 C at 1.41 Å
C ×4 at 0.4615 0.4171 0.6207; neighbours 3 C at 1.41 Å
C ×4 at 0.0982 0.0352 0.4201; neighbours 1 H at 1.08 Å, 2 C at 1.37–1.42 Å
C ×4 at 0.4153 0.4578 0.3134; neighbours 1 H at 1.08 Å, 2 C at 1.37–1.42 Å
C ×4 at 0.1172 0.8357 0.3612; neighbours 1 H at 1.08 Å, 2 C at 1.37–1.42 Å
C ×4 at 0.3194 0.4929 0.6144; neighbours 1 H at 1.08 Å, 2 C at 1.37–1.42 Å
C ×4 at 0.3780 0.6266 0.9331; neighbours 3 C at 1.41 Å
Volume 28.2 Å³ per formula unit, formation energy 0.005 eV/atom

---

### C19H34
Space group P2_1 (No. 4), 106 atoms in the conventional cell
Cell: a = 10.342 Å, b = 7.220 Å, c = 10.708 Å, β = 105.59 °
H ×2 at 0.6697 0.1927 0.0280; neighbours 1 C at 1.09 Å
H ×2 at 0.7880 0.3736 0.0606; neighbours 1 C at 1.09 Å
H ×2 at 0.9995 0.9550 0.9509; neighbours 1 C at 1.09 Å
H ×2 at 0.8883 0.9187 0.0479; neighbours 1 C at 1.09 Å
H ×2 at 0.8825 0.6812 0.8101; neighbours 1 C at 1.09 Å
H ×2 at 0.7819 0.6619 0.9185; neighbours 1 C at 1.09 Å
H ×2 at 0.5968 0.0676 0.6242; neighbours 1 C at 1.10 Å
H ×2 at 0.6603 0.8528 0.5906; neighbours 1 C at 1.09 Å
H ×2 at 0.9024 0.1400 0.9839; neighbours 1 C at 1.09 Å
H ×2 at 0.3063 0.4836 0.1429; neighbours 1 C at 1.10 Å
H ×2 at 0.8974 0.3256 0.2403; neighbours 1 C at 1.09 Å
H ×2 at 0.6403 0.3962 0.9347; neighbours 1 C at 1.09 Å
H ×2 at 0.9674 0.2824 0.4055; neighbours 1 C at 1.09 Å
H ×2 at 0.8608 0.1180 0.3079; neighbours 1 C at 1.09 Å
H ×2 at 0.7060 0.6780 0.7508; neighbours 1 C at 1.09 Å
H ×2 at 0.0823 0.7730 0.1877; neighbours 1 C at 1.09 Å
H ×2 at 0.1062 0.4695 0.3037; neighbours 1 C at 1.10 Å
H ×2 at 0.3434 0.5495 0.7982; neighbours 1 C at 1.09 Å
H ×2 at 0.5090 0.6075 0.6048; neighbours 1 C at 1.10 Å
H ×2 at 0.4460 0.3954 0.6434; neighbours 1 C at 1.09 Å
H ×2 at 0.2143 0.5013 0.5446; neighbours 1 C at 1.10 Å
H ×2 at 0.6498 0.3564 0.5040; neighbours 1 C at 1.10 Å
H ×2 at 0.0530 0.7597 0.4058; neighbours 1 C at 1.09 Å
H ×2 at 0.8728 0.4699 0.6196; neighbours 1 C at 1.09 Å
H ×2 at 0.7441 0.3089 0.7521; neighbours 1 C at 1.10 Å
H ×2 at 0.5477 0.3983 0.2955; neighbours 1 C at 1.10 Å
H ×2 at 0.4877 0.1141 0.1660; neighbours 1 C at 1.09 Å
H ×2 at 0.1171 0.0951 0.5595; neighbours 1 C at 1.09 Å
H ×2 at 0.2019 0.3132 0.7404; neighbours 1 C at 1.09 Å
H ×2 at 0.7100 0.6344 0.4146; neighbours 1 C at 1.10 Å
H ×2 at 0.3624 0.2046 0.9451; neighbours 1 C at 1.09 Å
H ×2 at 0.4999 0.9213 0.9262; neighbours 1 C at 1.10 Å
H ×2 at 0.8582 0.6131 0.2033; neighbours 1 C at 1.09 Å
H ×2 at 0.4349 0.2020 0.8147; neighbours 1 C at 1.10 Å
C ×2 at 0.8766 0.2658 0.3260; neighbours 3 H at 1.09 Å, 1 C at 1.53 Å
C ×2 at 0.6810 0.3428 0.0327; neighbours 3 H at 1.09 Å, 1 C at 1.53 Å
C ×2 at 0.8061 0.0327 0.7188; neighbours 1 H at 1.10 Å, 3 C at 1.53 Å
C ×2 at 0.8310 0.2413 0.7313; neighbours 2 H at 1.09 Å, 2 C at 1.53 Å
C ×2 at 0.8548 0.3212 0.6073; neighbours 2 H at 1.09 Å, 2 C at 1.53 Å
C ×2 at 0.7575 0.3614 0.3590; neighbours 4 C at 1.53–1.55 Å
C ×2 at 0.9011 0.9925 0.9629; neighbours 3 H at 1.09 Å, 1 C at 1.53 Å
C ×2 at 0.7891 0.7283 0.8291; neighbours 3 H at 1.09 Å, 1 C at 1.53 Å
C ×2 at 0.7902 0.9390 0.8427; neighbours 1 H at 1.10 Å, 3 C at 1.53 Å
C ×2 at 0.6842 0.0003 0.6037; neighbours 2 H at 1.09 Å, 2 C at 1.52 Å
C ×2 at 0.7377 0.2838 0.4881; neighbours 1 H at 1.10 Å, 3 C at 1.53–1.55 Å
C ×2 at 0.7021 0.0771 0.4768; neighbours 1 H at 1.10 Å, 3 C at 1.52 Å
C ×2 at 0.6417 0.6360 0.1470; neighbours 2 H at 1.09 Å, 2 C at 1.52 Å
C ×2 at 0.7784 0.6652 0.2434; neighbours 2 H at 1.09 Å, 2 C at 1.52 Å
C ×2 at 0.7849 0.5706 0.3723; neighbours 2 H at 1.09 Å, 2 C at 1.53 Å
C ×2 at 0.5754 0.0440 0.3670; neighbours 2 H at 1.09 Å, 2 C at 1.52 Å
C ×2 at 0.5842 0.1273 0.2388; neighbours 2 H at 1.09 Å, 2 C at 1.52 Å
C ×2 at 0.6227 0.3316 0.2546; neighbours 1 H at 1.10 Å, 3 C at 1.53–1.55 Å
C ×2 at 0.6073 0.4304 0.1239; neighbours 1 H at 1.10 Å, 3 C at 1.53 Å
Volume 385.1 Å³ per formula unit, formation energy −0.169 eV/atom

---

### CH
Space group C2/m (No. 12), 8 atoms in the conventional cell
Cell: a = 5.398 Å, b = 5.381 Å, c = 2.459 Å, β = 95.45 °
H ×4 at 0.7364 0.5000 0.7036; neighbours 1 C at 1.09 Å
C ×4 at 0.9386 0.5000 0.7448; neighbours 1 H at 1.09 Å, 2 C at 1.36–1.43 Å
Volume 17.8 Å³ per formula unit, formation energy 0.032 eV/atom

---

### HgH24C8N2I4
Space group P2_12_12_1 (No. 19), 156 atoms in the conventional cell
Cell: a = 9.416 Å, b = 13.754 Å, c = 15.708 Å
Hg ×4 at 0.9749 0.0032 0.1173; neighbours 4 I at 2.78–2.83 Å
H ×4 at 0.5086 0.1386 0.3325; neighbours 1 C at 1.08 Å
H ×4 at 0.0267 0.0701 0.5930; neighbours 1 C at 1.09 Å
H ×4 at 0.7926 0.7439 0.9368; neighbours 1 C at 1.09 Å
H ×4 at 0.0896 0.8407 0.2906; neighbours 1 C at 1.09 Å
H ×4 at 0.6505 0.6979 0.1336; neighbours 1 C at 1.09 Å
H ×4 at 0.7188 0.6097 0.6375; neighbours 1 C at 1.09 Å
H ×4 at 0.3837 0.3262 0.2647; neighbours 1 C at 1.09 Å
H ×4 at 0.5162 0.1040 0.0451; neighbours 1 C at 1.09 Å
H ×4 at 0.0495 0.1110 0.7397; neighbours 1 C at 1.09 Å
H ×4 at 0.0395 0.2356 0.7723; neighbours 1 C at 1.09 Å
H ×4 at 0.2344 0.1502 0.6402; neighbours 1 C at 1.09 Å
H ×4 at 0.7722 0.7743 0.8269; neighbours 1 C at 1.09 Å
H ×4 at 0.5990 0.7017 0.4809; neighbours 1 C at 1.09 Å
H ×4 at 0.3595 0.6993 0.6606; neighbours 1 C at 1.09 Å
H ×4 at 0.9275 0.7319 0.4272; neighbours 1 C at 1.09 Å
H ×4 at 0.1180 0.4930 0.0662; neighbours 1 C at 1.09 Å
H ×4 at 0.3405 0.0797 0.0063; neighbours 1 C at 1.09 Å
H ×4 at 0.6940 0.1700 0.9460; neighbours 1 C at 1.09 Å
H ×4 at 0.1617 0.7671 0.3733; neighbours 1 C at 1.09 Å
H ×4 at 0.5007 0.8363 0.0149; neighbours 1 C at 1.09 Å
H ×4 at 0.4439 0.9792 0.8933; neighbours 1 C at 1.09 Å
H ×4 at 0.5752 0.0300 0.8252; neighbours 1 C at 1.09 Å
H ×4 at 0.0132 0.8299 0.9416; neighbours 1 C at 1.09 Å
H ×4 at 0.3603 0.3676 0.4118; neighbours 1 C at 1.09 Å
C ×4 at 0.5252 0.8611 0.0790; neighbours 3 H at 1.09 Å, 1 N at 1.49 Å
C ×4 at 0.5341 0.0284 0.8899; neighbours 3 H at 1.09 Å, 1 N at 1.49 Å
C ×4 at 0.6079 0.1966 0.9061; neighbours 3 H at 1.09 Å, 1 N at 1.49 Å
C ×4 at 0.3130 0.7791 0.1284; neighbours 3 H at 1.09 Å, 1 N at 1.49 Å
C ×4 at 0.6302 0.6598 0.6444; neighbours 3 H at 1.09 Å, 1 N at 1.49 Å
C ×4 at 0.5014 0.8192 0.2287; neighbours 3 H at 1.09 Å, 1 N at 1.49 Å
C ×4 at 0.4318 0.1279 0.0027; neighbours 3 H at 1.09 Å, 1 N at 1.49 Å
C ×4 at 0.0364 0.8089 0.8763; neighbours 3 H at 1.08 Å, 1 N at 1.49 Å
I ×4 at 0.0137 0.5679 0.5510; neighbours 1 Hg at 2.79 Å
I ×4 at 0.4321 0.6995 0.8696; neighbours 1 Hg at 2.83 Å
I ×4 at 0.7759 0.9261 0.6909; neighbours 1 Hg at 2.80 Å
I ×4 at 0.2231 0.0584 0.2002; neighbours 1 Hg at 2.78 Å
N ×4 at 0.0140 0.8721 0.4136; neighbours 4 C at 1.49 Å
N ×4 at 0.0305 0.2126 0.6401; neighbours 4 C at 1.49 Å
Volume 508.6 Å³ per formula unit, formation energy −0.227 eV/atom